# Crystal structures (computed, machine-learned potential, ±0.05 eV per atom)

MgZrAu2
Space group Fm-3m (No. 225), 16 atoms in the conventional cell
Cell: a = 6.637 Å
Mg ×4 at 0.0000 0.0000 0.0000
Zr ×4 at 0.0000 0.0000 0.5000
Au ×8 at 0.2500 0.7500 0.7500
Volume 73.1 Å³ per formula unit, formation energy -2.33 eV per formula unit
Same arrangement of atoms: Tm2RuPt, HoTmAg2, LuPd2Sb, Li2PdAg

Pr3Co29B10Si4
Space group P4/nmm (No. 129), 92 atoms in the conventional cell, origin choice 2
Cell: a = 11.162 Å, c = 7.831 Å
Pr ×4 at 0.0000 0.0000 0.0000
Pr ×2 at 0.7500 0.2500 0.5000
Co ×16 at 0.0880 0.9249 0.3363
Co ×8 at 0.0233 0.2500 0.5256
Co ×8 at 0.5857 0.7500 0.9730
Co ×8 at 0.6351 0.6351 0.2522
Co ×8 at 0.6404 0.6404 0.6994
Co ×8 at 0.3603 0.7500 0.8882
Co ×2 at 0.2500 0.2500 0.5324
Si ×8 at 0.2500 0.9301 0.8249
B ×8 at 0.4362 0.4362 0.5162
B ×8 at 0.2500 0.5051 0.2617
B ×2 at 0.2500 0.2500 0.1470
B ×2 at 0.2500 0.2500 0.8934
Volume 487.8 Å³ per formula unit, formation energy -16.80 eV per formula unit
Same arrangement of atoms: La3Co29B10Si4, Gd3Co29B10Si4, Tb3Co29B10Si4, Sm3Co29B10Si4

Zn2InGaO5
Space group P6_3/mmc (No. 194), 18 atoms in the conventional cell
Cell: a = 3.286 Å, c = 22.322 Å
Zn ×4 at 0.3333 0.6667 0.6355
In ×2 at 0.0000 0.0000 0.5000
Ga ×2 at 0.0000 0.0000 0.7500
O ×4 at 0.3333 0.6667 0.5477
O ×4 at 0.0000 0.0000 0.6623
O ×2 at 0.3333 0.6667 0.7500
Volume 104.4 Å³ per formula unit, formation energy -17.87 eV per formula unit

MgCl6
Space group P1 (No. 1), 7 atoms in the conventional cell
Cell: a = 3.584 Å, b = 5.607 Å, c = 18.100 Å, α = 91.28 °, β = 94.18 °, γ = 106.86 °
Mg ×1 at 0.0956 0.7586 0.0812
Cl ×1 at 0.6640 0.1983 0.7553
Cl ×1 at 0.8950 0.7215 0.2068
Cl ×1 at 0.1620 0.0187 0.9382
Cl ×1 at 0.7460 0.0612 0.1245
Cl ×1 at 0.9777 0.7221 0.8676
Cl ×1 at 0.4598 0.5195 0.0264
Volume 346.8 Å³ per formula unit, formation energy -4.34 eV per formula unit

LiY2Al
Space group Fm-3m (No. 225), 16 atoms in the conventional cell
Cell: a = 7.273 Å
Li ×4 at 0.5000 0.0000 0.5000
Y ×8 at 0.7500 0.7500 0.2500
Al ×4 at 0.5000 0.5000 0.5000
Volume 96.2 Å³ per formula unit, formation energy -1.11 eV per formula unit
Same arrangement of atoms: Yb2AgBi, Tm2RuGa, Pa2SbTe, Sc2PtGa

CN2IO7
Space group P1 (No. 1), 44 atoms in the conventional cell
Cell: a = 4.346 Å, b = 7.817 Å, c = 22.411 Å, α = 89.25 °, β = 84.58 °, γ = 84.86 °
C ×1 at 0.7058 0.4558 0.1926
C ×1 at 0.6792 0.9643 0.3113
C ×1 at 0.1724 0.5414 0.8026
C ×1 at 0.3695 0.9811 0.6969
I ×1 at 0.9211 0.1241 0.4441
I ×1 at 0.5842 0.6492 0.0529
I ×1 at 0.0249 0.8666 0.5644
I ×1 at 0.5564 0.3943 0.9331
N ×1 at 0.7098 0.2802 0.1970
N ×1 at 0.7149 0.7886 0.3155
N ×1 at 0.1372 0.6882 0.8368
N ×1 at 0.3505 0.1367 0.6673
N ×1 at 0.9744 0.3486 0.1845
N ×1 at 0.4513 0.8623 0.2994
N ×1 at 0.8990 0.6456 0.8100
N ×1 at 0.6107 0.0843 0.6900
O ×1 at 0.1600 0.3898 0.3205
O ×1 at 0.2614 0.9553 0.1735
O ×1 at 0.9020 0.5765 0.6715
O ×1 at 0.9112 0.1212 0.8126
O ×1 at 0.4638 0.4105 0.5616
O ×1 at 0.9885 0.9709 0.9392
O ×1 at 0.5457 0.6343 0.4445
O ×1 at 0.9773 0.1076 0.0651
O ×1 at 0.2015 0.4358 0.5480
O ×1 at 0.2633 0.9748 0.9421
O ×1 at 0.7948 0.5519 0.4419
O ×1 at 0.7144 0.0677 0.0703
O ×1 at 0.3720 0.4729 0.3295
O ×1 at 0.0253 0.8867 0.1858
O ×1 at 0.7850 0.4420 0.6741
O ×1 at 0.6753 0.0512 0.8231
O ×1 at 0.5101 0.1585 0.4458
O ×1 at 0.9827 0.6848 0.0533
O ×1 at 0.4392 0.8655 0.5731
O ×1 at 0.1413 0.3988 0.9251
O ×1 at 0.0141 0.9078 0.4230
O ×1 at 0.5655 0.4316 0.0733
O ×1 at 0.9421 0.0972 0.5304
O ×1 at 0.5747 0.6243 0.9667
O ×1 at 0.5724 0.5958 0.1946
O ×1 at 0.7720 0.1023 0.3152
O ×1 at 0.3241 0.4182 0.7822
O ×1 at 0.2590 0.8549 0.7153
Volume 188.7 Å³ per formula unit, formation energy 2.17 eV per formula unit

---

# Crystal structures (±5 kJ/mol per atom)

BaCo4LuO7
Space group Cc (No. 9), 52 atoms in the conventional cell
Cell: a = 6.275 Å, b = 10.787 Å, c = 10.202 Å, β = 90.23 °
Ba ×4 at 0.4921 0.1665 0.9992
Lu ×4 at 0.5001 0.1688 0.6214
Co ×4 at 0.4979 0.5054 0.0581
Co ×4 at 0.7513 0.0908 0.3130
Co ×4 at 0.4818 0.6732 0.8105
Co ×4 at 0.2643 0.9226 0.8147
O ×4 at 0.2602 0.2336 0.2228
O ×4 at 0.5283 0.0063 0.7571
O ×4 at 0.2621 0.2438 0.7629
O ×4 at 0.9936 0.0021 0.2528
O ×4 at 0.2753 0.9454 0.0039
O ×4 at 0.4258 0.3287 0.4976
O ×4 at 0.7667 0.8977 0.9953
Volume 172.6 Å³ per formula unit, formation energy -2557 kJ/mol

---

Rb2MgFe2O4
Space group C2 (No. 5), 18 atoms in the conventional cell
Cell: a = 6.302 Å, b = 9.758 Å, c = 5.647 Å, β = 123.17 °
Rb ×2 at 0.5000 0.8534 0.5000
Rb ×2 at 0.0000 0.6202 0.0000
Mg ×2 at 0.0000 0.7291 0.5000
Fe ×2 at 0.5000 0.5094 0.5000
Fe ×2 at 0.5000 0.5048 0.0000
O ×4 at 0.6917 0.6135 0.3696
O ×4 at 0.0671 0.8665 0.7864
Volume 145.3 Å³ per formula unit, formation energy -1454 kJ/mol

---

RbTiP2O7
Space group P2_1/c (No. 14), 44 atoms in the conventional cell
Cell: a = 7.488 Å, b = 10.260 Å, c = 8.229 Å, β = 105.63 °
Rb ×4 at 0.6866 0.1828 0.5531
Ti ×4 at 0.7355 0.8996 0.2602
P ×4 at 0.6342 0.5968 0.3292
P ×4 at 0.9395 0.6369 0.1878
O ×4 at 0.6491 0.5887 0.5147
O ×4 at 0.5042 0.4967 0.2259
O ×4 at 0.5834 0.7327 0.2599
O ×4 at 0.8366 0.5627 0.3096
O ×4 at 0.9484 0.7196 0.7323
O ×4 at 0.8227 0.8927 0.5102
O ×4 at 0.1318 0.9204 0.7268
Volume 152.2 Å³ per formula unit, formation energy -2956 kJ/mol

---

SnS2
Space group Fd-3m (No. 227), 48 atoms in the conventional cell, origin choice 2
Cell: a = 10.280 Å
Sn ×16 at 0.0000 0.7500 0.2500
S ×32 at 0.7515 0.9985 0.4985
Volume 67.9 Å³ per formula unit, formation energy -148 kJ/mol
Same arrangement of atoms: Eu2N, CeSe2, MnBr2, FeO2

---

SrAgAl3
Space group I4mm (No. 107), 10 atoms in the conventional cell
Cell: a = 4.297 Å, c = 11.647 Å
Sr ×2 at 0.0000 0.0000 0.9993
Al ×4 at 0.5000 0.0000 0.7492
Al ×2 at 0.5000 0.5000 0.8883
Ag ×2 at 0.0000 0.0000 0.6141
Volume 107.5 Å³ per formula unit, formation energy -137 kJ/mol

---

Li3FeBSiO7
Space group P2_1/m (No. 11), 26 atoms in the conventional cell
Cell: a = 4.935 Å, b = 6.113 Å, c = 8.397 Å, β = 93.73 °
Li ×2 at 0.2455 0.7500 0.3925
Li ×4 at 0.7370 0.0133 0.2761
Fe ×2 at 0.2949 0.2500 0.1661
Si ×2 at 0.2237 0.7500 0.0734
B ×2 at 0.2472 0.2500 0.4593
O ×2 at 0.8516 0.7500 0.3957
O ×2 at 0.5106 0.2500 0.4197
O ×2 at 0.0540 0.2500 0.3242
O ×4 at 0.3252 0.9483 0.1930
O ×2 at 0.8986 0.7500 0.0373
O ×2 at 0.6458 0.2500 0.0979
Volume 126.4 Å³ per formula unit, formation energy -2939 kJ/mol